J2SiO4 (Pnma), J = Mn, Fe, Co and Zn (computed, from a machine-learned potential, ±0.03 eV per atom)

{"compound": "Mn2SiO4", "a (Å)": "10.554", "b (Å)": "6.230", "c (Å)": "4.881", "energy of formation (eV per formula unit)": "-18.27"}
{"compound": "Fe2SiO4", "a (Å)": "10.416", "b (Å)": "6.051", "c (Å)": "4.793", "energy of formation (eV per formula unit)": "-15.46"}
{"compound": "Co2SiO4", "a (Å)": "10.243", "b (Å)": "5.979", "c (Å)": "4.760", "energy of formation (eV per formula unit)": "-14.75"}
{"compound": "Zn2SiO4", "a (Å)": "10.226", "b (Å)": "5.993", "c (Å)": "4.771", "energy of formation (eV per formula unit)": "-16.77"}

---

Crystal structures (±3 kJ/mol per atom)

### Si6O13
Space group P1 (No. 1), 76 atoms in the conventional cell
Cell: a = 7.643 Å, b = 13.491 Å, c = 13.491 Å, α = 118.89 °, β = 90.50 °, γ = 91.15 °
Si: neighbours 3 to 4 O at 1.59–1.64 Å, 0 to 1 Si at 2.32–2.40 Å
O: neighbours 0 to 1 O at 1.21–1.46 Å, 0 to 2 Si at 1.59–1.64 Å
Volume 304.4 Å³ per formula unit, formation energy −4594 kJ/mol

---

### SiO2
Space group P-1 (No. 2), 66 atoms in the conventional cell
Cell: a = 7.254 Å, b = 9.442 Å, c = 16.009 Å, α = 106.61 °, β = 90.24 °, γ = 91.54 °
Si ×2 at 0.3637 0.1803 0.0994
Si ×2 at 0.9834 0.1079 0.1651
Si ×2 at 0.8191 0.3554 0.3190
Si ×2 at 0.5287 0.7949 0.2457
Si ×2 at 0.7031 0.2060 0.4610
Si ×2 at 0.2824 0.2312 0.4598
Si ×2 at 0.4745 0.4709 0.2465
Si ×2 at 0.1662 0.1117 0.6041
Si ×2 at 0.8037 0.5006 0.6008
Si ×2 at 0.3688 0.0672 0.9025
Si ×2 at 0.8414 0.0307 0.7007
O ×2 at 0.5104 0.3798 0.7825
O ×2 at 0.5329 0.9518 0.8761
O ×2 at 0.9411 0.0010 0.7833
O ×2 at 0.8080 0.0560 0.4552
O ×2 at 0.1461 0.1598 0.1121
O ×2 at 0.3021 0.4731 0.3094
O ×2 at 0.6581 0.1194 0.7309
O ×2 at 0.2129 0.6678 0.4564
O ×2 at 0.1621 0.2169 0.5411
O ×2 at 0.8239 0.0193 0.0992
O ×2 at 0.6280 0.8365 0.1659
O ×2 at 0.9795 0.4567 0.3780
O ×2 at 0.0968 0.7444 0.7702
O ×2 at 0.0226 0.8726 0.3438
O ×2 at 0.3355 0.5427 0.7023
O ×2 at 0.7976 0.8715 0.6321
O ×2 at 0.4868 0.1803 0.4740
O ×2 at 0.6621 0.8397 0.3294
O ×2 at 0.5531 0.6650 0.8394
O ×2 at 0.7157 0.6010 0.5450
O ×2 at 0.5951 0.8248 0.0005
O ×2 at 0.7285 0.2493 0.3715
Volume 47.7 Å³ per formula unit, formation energy −916 kJ/mol

---

### SiO2
Space group P-1 (No. 2), 216 atoms in the conventional cell
Cell: a = 14.216 Å, b = 14.271 Å, c = 18.708 Å, α = 89.79 °, β = 89.35 °, γ = 89.90 °
Si: neighbours 4 O at 1.58–1.64 Å
O: neighbours 2 Si at 1.58–1.64 Å
Volume 52.7 Å³ per formula unit, formation energy −899 kJ/mol

---

### SiO2
Space group P-1 (No. 2), 48 atoms in the conventional cell
Cell: a = 9.180 Å, b = 9.264 Å, c = 9.533 Å, α = 86.62 °, β = 86.99 °, γ = 87.77 °
Si ×2 at 0.1399 0.7639 0.9063
Si ×2 at 0.0731 0.8230 0.2181
Si ×2 at 0.8251 0.8656 0.8390
Si ×2 at 0.2415 0.0752 0.8489
Si ×2 at 0.6738 0.4231 0.2818
Si ×2 at 0.7416 0.3656 0.5934
Si ×2 at 0.3604 0.3216 0.3479
Si ×2 at 0.5718 0.7359 0.3404
O ×2 at 0.2223 0.6211 0.8504
O ×2 at 0.1139 0.7157 0.3496
O ×2 at 0.7212 0.7853 0.7432
O ×2 at 0.3847 0.1233 0.7567
O ×2 at 0.9741 0.7710 0.8591
O ×2 at 0.1413 0.7576 0.0751
O ×2 at 0.7432 0.8872 0.9902
O ×2 at 0.8619 0.0209 0.7639
O ×2 at 0.2238 0.9040 0.8403
O ×2 at 0.1013 0.1618 0.7864
O ×2 at 0.5151 0.3587 0.2699
O ×2 at 0.7441 0.3593 0.4251
O ×2 at 0.3863 0.2441 0.5005
O ×2 at 0.2634 0.4686 0.3651
O ×2 at 0.6594 0.5965 0.2805
O ×2 at 0.3990 0.7153 0.3363
Volume 50.5 Å³ per formula unit, formation energy −912 kJ/mol

---

### SiO2
Space group Pnma (No. 62), 72 atoms in the conventional cell
Cell: a = 7.505 Å, b = 12.901 Å, c = 13.490 Å
Si ×8 at 0.5472 0.6301 0.6644
Si ×8 at 0.1580 0.5586 0.6280
Si ×8 at 0.8357 0.6312 0.5025
O ×8 at 0.0293 0.6189 0.5522
O ×8 at 0.5763 0.5607 0.7619
O ×8 at 0.3476 0.6159 0.6249
O ×8 at 0.6854 0.5946 0.5802
O ×8 at 0.8222 0.5607 0.4047
O ×4 at 0.5817 0.7500 0.6923
O ×4 at 0.8050 0.7500 0.4716
Volume 54.4 Å³ per formula unit, formation energy −914 kJ/mol

---

### SiO2
Space group P6_422 (No. 181), 36 atoms in the conventional cell
Cell: a = 6.771 Å, c = 13.409 Å
Si ×12 at 0.7725 0.5957 0.3821
O ×6 at 0.6253 0.8127 0.8333
O ×6 at 0.1824 0.1824 0.6667
O ×6 at 0.5000 0.5000 0.9707
O ×6 at 0.3944 0.6056 0.6667
Volume 44.4 Å³ per formula unit, formation energy −836 kJ/mol

---

### SiO2
Space group Cc (No. 9), 144 atoms in the conventional cell
Cell: a = 18.419 Å, b = 4.972 Å, c = 23.653 Å, β = 105.97 °
Si ×4 at 0.0725 0.9493 0.0416
Si ×4 at 0.4224 0.5575 0.4407
Si ×4 at 0.3481 0.5404 0.1472
Si ×4 at 0.3006 0.5612 0.0104
Si ×4 at 0.4184 0.0587 0.3660
Si ×4 at 0.0638 0.4495 0.1152
Si ×4 at 0.2634 0.9344 0.2833
Si ×4 at 0.5500 0.9551 0.8086
Si ×4 at 0.6451 0.4567 0.8482
Si ×4 at 0.7010 0.5615 0.9827
Si ×4 at 0.4438 0.0411 0.1815
Si ×4 at 0.7196 0.0662 0.7055
O ×4 at 0.6517 0.5012 0.4167
O ×4 at 0.2495 0.6284 0.2613
O ×4 at 0.5052 0.4990 0.9831
O ×4 at 0.4988 0.0148 0.3533
O ×4 at 0.4136 0.6570 0.6838
O ×4 at 0.4138 0.8661 0.4195
O ×4 at 0.2256 0.9830 0.3364
O ×4 at 0.2743 0.1297 0.5010
O ×4 at 0.2683 0.4739 0.1591
O ×4 at 0.5808 0.6519 0.8093
O ×4 at 0.7278 0.1295 0.4869
O ×4 at 0.9093 0.1335 0.8838
O ×4 at 0.1511 0.0112 0.0275
O ×4 at 0.7266 0.3720 0.7284
O ×4 at 0.3604 0.4963 0.4745
O ×4 at 0.0714 0.6420 0.0625
O ×4 at 0.6217 0.1517 0.8294
O ×4 at 0.1327 0.4985 0.1732
O ×4 at 0.3526 0.9898 0.3073
O ×4 at 0.3403 0.4979 0.5786
O ×4 at 0.5018 0.9673 0.2434
O ×4 at 0.4858 0.9881 0.6305
O ×4 at 0.3717 0.1562 0.6676
O ×4 at 0.0638 0.1421 0.0940
Volume 43.4 Å³ per formula unit, formation energy −919 kJ/mol

---

### SiO2
Space group Pnma (No. 62), 144 atoms in the conventional cell
Cell: a = 9.710 Å, b = 12.213 Å, c = 22.794 Å
Si ×8 at 0.8372 0.3763 0.3638
Si ×8 at 0.1521 0.3775 0.0284
Si ×8 at 0.3826 0.0252 0.4217
Si ×8 at 0.6481 0.3741 0.1540
Si ×8 at 0.4725 0.6253 0.3160
Si ×8 at 0.7333 0.9728 0.2590
O ×4 at 0.7998 0.2500 0.3509
O ×8 at 0.7545 0.4180 0.4205
O ×8 at 0.9994 0.3890 0.3761
O ×8 at 0.7951 0.4471 0.3078
O ×4 at 0.1762 0.2500 0.0153
O ×8 at 0.1847 0.4457 0.9699
O ×8 at 0.9946 0.3963 0.0480
O ×8 at 0.4569 0.9546 0.3714
O ×8 at 0.2642 0.1002 0.3939
O ×4 at 0.6655 0.2500 0.1768
O ×8 at 0.6602 0.0446 0.2088
O ×4 at 0.4588 0.7500 0.3375
O ×8 at 0.8549 0.9004 0.2316
O ×8 at 0.6217 0.8919 0.2873
Volume 56.3 Å³ per formula unit, formation energy −913 kJ/mol

---

E2SiO5 (P2_1/c), E = La, Nd, Sm, Gd, Tb, Dy, Ho and Er (±0.7 kcal/mol per atom)

La2SiO5: a 9.283 Å; b 7.505 Å; c 7.001 Å; β 108.7 °; volume per formula unit 115.5 Å³; E–O distance 2.38 Å; energy of formation -681 kcal/mol. Nd2SiO5: a 9.178 Å; b 7.231 Å; c 6.837 Å; β 108.1 °; volume per formula unit 107.8 Å³; E–O distance 2.32 Å; energy of formation -679 kcal/mol. Sm2SiO5: a 9.129 Å; b 7.109 Å; c 6.768 Å; β 107.7 °; volume per formula unit 104.6 Å³; E–O distance 2.29 Å; energy of formation -678 kcal/mol. Gd2SiO5: a 9.090 Å; b 7.014 Å; c 6.717 Å; β 107.4 °; volume per formula unit 102.2 Å³; E–O distance 2.27 Å; energy of formation -681 kcal/mol. Tb2SiO5: a 9.047 Å; b 6.937 Å; c 6.693 Å; β 106.9 °; volume per formula unit 100.5 Å³; E–O distance 2.25 Å; energy of formation -684 kcal/mol. Dy2SiO5: a 9.024 Å; b 6.877 Å; c 6.675 Å; β 106.3 °; volume per formula unit 99.4 Å³; E–O distance 2.22 Å; energy of formation -686 kcal/mol. Ho2SiO5: a 8.998 Å; b 6.834 Å; c 6.651 Å; β 106.1 °; volume per formula unit 98.2 Å³; E–O distance 2.21 Å; energy of formation -689 kcal/mol. Er2SiO5: a 8.978 Å; b 6.797 Å; c 6.630 Å; β 105.8 °; volume per formula unit 97.3 Å³; E–O distance 2.20 Å; energy of formation -691 kcal/mol.

---

Crystal structures (±0.03 eV/atom)

### ZnWSi4O10
Space group P4/ncc (No. 130), 64 atoms in the conventional cell, origin choice 2
Cell: a = 7.287 Å, c = 14.828 Å
Zn ×4 at 0.2500 0.7500 0.5000; neighbours 4 O at 2.04 Å
Si ×16 at 0.8992 0.4869 0.6467; neighbours 4 O at 1.60 Å
W ×4 at 0.2500 0.2500 0.5729; neighbours 4 O at 2.15 Å
O ×16 at 0.9687 0.3368 0.5748; neighbours 1 Si at 1.61 Å, 1 Zn at 2.04 Å, 1 W at 2.15 Å
O ×16 at 0.0050 0.3180 0.3711; neighbours 2 Si at 1.61 Å
O ×8 at 0.4293 0.9293 0.2500; neighbours 2 Si at 1.60 Å
Volume 196.8 Å³ per formula unit, formation energy -2.547 eV/atom
Same arrangement of atoms: MgMnSi4O10, ZnCrSi4O10, LiMnSi4O10, LiFeSi4O10

### ZnWSi2O6
Space group Pbca (No. 61), 80 atoms in the conventional cell
Cell: a = 5.319 Å, b = 18.766 Å, c = 9.210 Å
Zn ×8 at 0.1064 0.1265 0.6464; neighbours 6 O at 2.03–2.28 Å
Si ×8 at 0.0784 0.7291 0.1706; neighbours 4 O at 1.59–1.68 Å
Si ×8 at 0.2377 0.0186 0.3386; neighbours 4 O at 1.62–1.64 Å
W ×8 at 0.8768 0.6256 0.4734; neighbours 5 O at 2.12–2.56 Å
O ×8 at 0.4419 0.1940 0.0123; neighbours 1 Si at 1.60 Å, 1 Zn at 2.12 Å, 1 W at 2.13 Å
O ×8 at 0.7860 0.4381 0.5123; neighbours 1 Si at 1.62 Å, 1 Zn at 2.13 Å, 1 W at 2.16 Å
O ×8 at 0.2382 0.5686 0.8449; neighbours 1 Si at 1.64 Å, 1 W at 2.12 Å, 2 Zn at 2.13–2.28 Å
O ×8 at 0.4648 0.4593 0.7275; neighbours 2 Si at 1.63 Å
O ×8 at 0.4132 0.3133 0.1908; neighbours 1 Si at 1.59 Å, 2 Zn at 2.03–2.14 Å, 1 W at 2.56 Å
O ×8 at 0.6430 0.1953 0.2769; neighbours 2 Si at 1.66–1.68 Å, 1 W at 2.23 Å
Volume 114.9 Å³ per formula unit, formation energy -2.101 eV/atom

### Y5Si3O12
Space group Pnma (No. 62), 80 atoms in the conventional cell
Cell: a = 6.377 Å, b = 15.357 Å, c = 10.088 Å
Y ×4 at 0.9639 0.7500 0.5947; neighbours 8 O at 2.21–3.20 Å
Y ×8 at 0.2048 0.3718 0.6801; neighbours 7 O at 2.24–2.67 Å
Y ×8 at 0.3914 0.9005 0.5849; neighbours 8 O at 2.16–2.62 Å
Si ×4 at 0.9224 0.7500 0.1131; neighbours 4 O at 1.75–1.92 Å
Si ×8 at 0.3584 0.9401 0.8817; neighbours 4 O at 1.60–1.66 Å
O ×8 at 0.0556 0.3637 0.8809; neighbours 1 Si at 1.75 Å, 3 Y at 2.16–2.32 Å
O ×4 at 0.2072 0.7500 0.0529; neighbours 1 Si at 1.92 Å, 3 Y at 2.21–2.34 Å
O ×4 at 0.3236 0.7500 0.5517; neighbours 1 Si at 1.78 Å, 3 Y at 2.33–2.38 Å
O ×8 at 0.1954 0.9695 0.9942; neighbours 1 Si at 1.60 Å, 3 Y at 2.26–2.49 Å
O ×8 at 0.2437 0.8604 0.7969; neighbours 1 Si at 1.66 Å, 4 Y at 2.42–3.20 Å
O ×8 at 0.4352 0.4882 0.7765; neighbours 1 Si at 1.61 Å, 3 Y at 2.51–2.59 Å
O ×8 at 0.0377 0.8881 0.5342; neighbours 1 Si at 1.63 Å, 3 Y at 2.26–2.67 Å
Volume 247.0 Å³ per formula unit, formation energy -3.460 eV/atom

### Y2Si2O7
Space group P-1 (No. 2), 44 atoms in the conventional cell
Cell: a = 6.582 Å, b = 6.608 Å, c = 11.966 Å, α = 94.45 °, β = 90.89 °, γ = 91.80 °
Y ×2 at 0.1161 0.0929 0.3595; neighbours 8 O at 2.23–2.70 Å
Y ×2 at 0.3260 0.8269 0.1092; neighbours 8 O at 2.27–2.67 Å
Y ×2 at 0.6295 0.7817 0.3664; neighbours 9 O at 2.18–3.09 Å
Y ×2 at 0.9523 0.6713 0.8841; neighbours 8 O at 2.24–2.83 Å
Si ×2 at 0.4899 0.6656 0.8248; neighbours 4 O at 1.60–1.72 Å
Si ×2 at 0.8442 0.8519 0.1152; neighbours 4 O at 1.60–1.65 Å
Si ×2 at 0.1428 0.6275 0.3818; neighbours 4 O at 1.60–1.66 Å
Si ×2 at 0.6219 0.2756 0.4049; neighbours 4 O at 1.59–1.65 Å
O ×2 at 0.2861 0.5734 0.4897; neighbours 2 Si at 1.64 Å, 2 Y at 3.07 Å
O ×2 at 0.2310 0.0845 0.0051; neighbours 1 Si at 1.61 Å, 2 Y at 2.28–2.38 Å
O ×2 at 0.4031 0.5673 0.6947; neighbours 2 Si at 1.65–1.72 Å, 1 Y at 2.37 Å
O ×2 at 0.0378 0.2256 0.5729; neighbours 1 Si at 1.63 Å, 3 Y at 2.30–2.70 Å
O ×2 at 0.3803 0.1385 0.2127; neighbours 1 Si at 1.63 Å, 3 Y at 2.33–2.83 Å
O ×2 at 0.6502 0.7884 0.1852; neighbours 1 Si at 1.60 Å, 2 Y at 2.18–2.34 Å
O ×2 at 0.0030 0.9859 0.8143; neighbours 1 Si at 1.62 Å, 3 Y at 2.23–2.67 Å
O ×2 at 0.9993 0.6666 0.0814; neighbours 1 Si at 1.65 Å, 3 Y at 2.33–2.38 Å
O ×2 at 0.6983 0.2927 0.0938; neighbours 1 Si at 1.60 Å, 2 Y at 2.31–2.50 Å
O ×2 at 0.0706 0.4194 0.3125; neighbours 1 Si at 1.60 Å, 2 Y at 2.30–2.38 Å
O ×2 at 0.2283 0.9039 0.6244; neighbours 1 Si at 1.59 Å, 2 Y at 2.25–2.28 Å
O ×2 at 0.6468 0.5115 0.8739; neighbours 1 Si at 1.61 Å, 2 Y at 2.24–2.27 Å
O ×2 at 0.5858 0.8266 0.5525; neighbours 1 Si at 1.61 Å, 3 Y at 2.24–3.09 Å
O ×2 at 0.7132 0.2173 0.6858; neighbours 1 Si at 1.64 Å, 3 Y at 2.33–2.51 Å
Volume 129.6 Å³ per formula unit, formation energy -3.648 eV/atom

### Y2SiO5
Space group C2/c (No. 15), 64 atoms in the conventional cell
Cell: a = 14.384 Å, b = 6.715 Å, c = 10.386 Å, β = 122.25 °
Y ×8 at 0.5365 0.2446 0.4648; neighbours 7 O at 2.20–2.59 Å
Y ×8 at 0.3584 0.8773 0.1648; neighbours 7 O at 2.20–3.09 Å
Si ×8 at 0.8184 0.9099 0.1929; neighbours 4 O at 1.61–1.64 Å
O ×8 at 0.5178 0.9050 0.3974; neighbours 4 Y at 2.20–2.36 Å
O ×8 at 0.2996 0.5688 0.0632; neighbours 1 Si at 1.62 Å, 2 Y at 2.27 Å
O ×8 at 0.7033 0.8534 0.1749; neighbours 1 Si at 1.61 Å, 2 Y at 2.27–2.32 Å
O ×8 at 0.3813 0.7860 0.6801; neighbours 1 Si at 1.64 Å, 3 Y at 2.28–2.59 Å
O ×8 at 0.4099 0.5020 0.8594; neighbours 1 Si at 1.63 Å, 3 Y at 2.30–3.09 Å
Volume 106.0 Å³ per formula unit, formation energy -3.793 eV/atom

### YSiO3
Space group Pm-3m (No. 221), 5 atoms in the conventional cell
Cell: a = 3.645 Å
Y ×1 at 0.5000 0.5000 0.5000; neighbours 12 O at 2.58 Å
Si ×1 at 0.0000 0.0000 0.0000; neighbours 6 O at 1.82 Å
O ×3 at 0.0000 0.0000 0.5000; neighbours 2 Si at 1.82 Å, 4 Y at 2.58 Å
Volume 48.4 Å³ per formula unit, formation energy -2.699 eV/atom
Same arrangement of atoms: BaAlO3, NaFeO3, RbMgF3, LaOsN3

### Y2Si2O7
Space group C2/m (No. 12), 22 atoms in the conventional cell
Cell: a = 6.857 Å, b = 8.961 Å, c = 4.713 Å, β = 101.77 °
Y ×4 at 0.5000 0.8065 0.5000; neighbours 6 O at 2.24–2.31 Å
Si ×4 at 0.2181 0.0000 0.9129; neighbours 4 O at 1.62 Å
O ×8 at 0.7642 0.1492 0.2775; neighbours 1 Si at 1.63 Å, 2 Y at 2.24–2.31 Å
O ×2 at 0.0000 0.0000 0.0000; neighbours 2 Si at 1.63 Å
O ×4 at 0.6199 0.0000 0.7852; neighbours 1 Si at 1.62 Å, 2 Y at 2.24 Å
Volume 141.7 Å³ per formula unit, formation energy -3.650 eV/atom

### Y2SiO5
Space group P2_1/c (No. 14), 32 atoms in the conventional cell
Cell: a = 9.056 Å, b = 6.727 Å, c = 6.709 Å, β = 98.99 °
Y ×4 at 0.9959 0.2377 0.6267; neighbours 9 O at 2.22–3.11 Å
Y ×4 at 0.3390 0.5364 0.1175; neighbours 6 O at 2.17–2.43 Å
Si ×4 at 0.2824 0.4837 0.6086; neighbours 4 O at 1.62–1.64 Å
O ×4 at 0.1040 0.9329 0.6439; neighbours 4 Y at 2.17–2.31 Å
O ×4 at 0.4127 0.0230 0.3040; neighbours 1 Si at 1.62 Å, 2 Y at 2.23–2.34 Å
O ×4 at 0.2395 0.2336 0.0091; neighbours 1 Si at 1.63 Å, 3 Y at 2.30–3.11 Å
O ×4 at 0.1187 0.5460 0.6652; neighbours 1 Si at 1.64 Å, 3 Y at 2.27–2.53 Å
O ×4 at 0.6723 0.1551 0.0424; neighbours 1 Si at 1.63 Å, 3 Y at 2.33–2.98 Å
Volume 100.9 Å³ per formula unit, formation energy -3.688 eV/atom